Crystal structures (computed, machine-learned potential, ±0.05 eV/atom)

### Li3Cu2F8
Space group Pc (No. 7), 26 atoms in the conventional cell
Cell: a = 5.886 Å, b = 5.140 Å, c = 9.388 Å, β = 94.09 °
Li ×2 at 0.8516 0.2737 0.2585; neighbours 4 F at 1.83–2.16 Å
Li ×2 at 0.5109 0.2364 0.5020; neighbours 6 F at 1.91–2.22 Å
Li ×2 at 0.1476 0.7833 0.2439; neighbours 4 F at 1.81–2.14 Å
Cu ×2 at 0.6379 0.7543 0.3658; neighbours 6 F at 1.85–2.18 Å
Cu ×2 at 0.3704 0.2818 0.1304; neighbours 6 F at 1.84–1.93 Å
F ×2 at 0.9055 0.6142 0.3070; neighbours 2 Li at 1.81–1.83 Å, 1 Cu at 1.85 Å
F ×2 at 0.7627 0.0791 0.4164; neighbours 1 Cu at 1.87 Å, 2 Li at 1.89–1.91 Å
F ×2 at 0.6457 0.4231 0.0770; neighbours 2 Cu at 1.88–2.18 Å, 2 Li at 2.03–2.16 Å
F ×2 at 0.5242 0.9682 0.1755; neighbours 2 Cu at 1.88–2.16 Å, 1 Li at 1.94 Å
F ×2 at 0.4572 0.4314 0.3128; neighbours 2 Cu at 1.91–2.01 Å, 1 Li at 2.04 Å
F ×2 at 0.3448 0.8609 0.4400; neighbours 2 Cu at 1.93–1.98 Å, 2 Li at 2.14–2.22 Å
F ×2 at 0.2341 0.5947 0.0809; neighbours 1 Cu at 1.84 Å, 2 Li at 1.91–2.03 Å
F ×2 at 0.1073 0.1299 0.1898; neighbours 2 Li at 1.83–1.86 Å, 1 Cu at 1.86 Å
Volume 141.6 Å³ per formula unit, formation energy -2.318 eV/atom

---

### Sc3Nb
Space group I4/mmm (No. 139), 8 atoms in the conventional cell
Cell: a = 4.454 Å, c = 8.917 Å
Sc ×4 at 0.0000 0.5000 0.2500; neighbours 8 Sc at 3.15 Å, 4 Nb at 3.15 Å
Sc ×2 at 0.5000 0.5000 0.0000; neighbours 4 Nb at 3.15 Å, 8 Sc at 3.15 Å
Nb ×2 at 0.5000 0.5000 0.5000; neighbours 12 Sc at 3.15 Å
Volume 88.4 Å³ per formula unit, formation energy 0.127 eV/atom
Same arrangement of atoms: Pr3Sm, La3Pm, CaHo3, Pd3Cu

---

### SrMg
Space group Pm-3m (No. 221), 2 atoms in the conventional cell
Cell: a = 4.169 Å
Sr ×1 at 0.5000 0.5000 0.5000; neighbours 8 Mg at 3.61 Å, 6 Sr at 4.17 Å
Mg ×1 at 0.0000 0.0000 0.0000; neighbours 8 Sr at 3.61 Å
Volume 72.4 Å³ per formula unit, formation energy -0.059 eV/atom
Same arrangement of atoms: BaTe, MgGd, DyIn, YP

* * *

Crystal structures (±1.2 kcal/mol per atom)

MgCuN
Space group Pnma (No. 62), 12 atoms in the conventional cell
Cell: a = 7.552 Å, b = 3.354 Å, c = 5.380 Å
Mg ×4; neighbours 4 N at 2.11–2.20 Å
Cu ×4; neighbours 2 N at 2.02 Å, 2 Cu at 2.40 Å
N ×4; neighbours 2 Cu at 2.02 Å, 4 Mg at 2.11–2.20 Å
Volume 34.1 Å³ per formula unit, formation energy -14 kcal/mol

---

ZnCo2O4
Space group P-1 (No. 2), 14 atoms in the conventional cell
Cell: a = 2.966 Å, b = 7.244 Å, c = 7.968 Å, α = 111.58 °, β = 98.07 °, γ = 99.62 °
Zn ×2; neighbours 5 O at 1.93–2.33 Å
Co ×2; neighbours 6 O at 1.88–1.95 Å
Co ×2; neighbours 4 O at 1.80–1.92 Å
O ×2; neighbours 3 Co at 1.91–1.95 Å, 1 Zn at 2.11 Å
O ×2; neighbours 3 Co at 1.80–1.88 Å
O ×2; neighbours 3 Co at 1.88–1.95 Å, 1 Zn at 2.05 Å
O ×2; neighbours 1 Co at 1.83 Å, 3 Zn at 1.93–2.33 Å
Volume 76.5 Å³ per formula unit, formation energy -207 kcal/mol